## Crystal structures (calculated, ±1.2 kcal/mol per atom)

### AgInSe2
Space group Pna2_1 (No. 33), 16 atoms in the conventional cell
Cell: a = 7.281 Å, b = 8.562 Å, c = 6.977 Å
In ×4 at 0.5769 0.1256 0.6146; neighbours 4 Se at 2.57–2.58 Å
Ag ×4 at 0.5917 0.6228 0.6198; neighbours 4 Se at 2.63–2.64 Å
Se ×4 at 0.5715 0.1249 0.9847; neighbours 2 In at 2.57–2.58 Å, 2 Ag at 2.63 Å
Se ×4 at 0.5875 0.6262 0.9960; neighbours 2 In at 2.58 Å, 2 Ag at 2.63–2.64 Å
Volume 108.7 Å³ per formula unit, formation energy -47 kcal/mol

### BaSr2MgSi2O8
Space group P-3m1 (No. 164), 14 atoms in the conventional cell
Cell: a = 5.466 Å, c = 6.982 Å
Ba ×1 at 0.0000 0.0000 0.5000; neighbours 12 O at 2.79–3.16 Å
Sr ×2 at 0.6667 0.3333 0.1602; neighbours 10 O at 2.37–2.80 Å
Mg ×1 at 0.0000 0.0000 0.0000; neighbours 6 O at 2.07 Å
Si ×2 at 0.6667 0.3333 0.7282; neighbours 4 O at 1.60–1.64 Å
O ×2 at 0.6667 0.3333 0.4995; neighbours 1 Si at 1.60 Å, 1 Sr at 2.37 Å, 3 Ba at 3.16 Å
O ×6 at 0.3496 0.1748 0.8224; neighbours 1 Si at 1.64 Å, 1 Mg at 2.07 Å, 3 Sr at 2.74–2.80 Å, 1 Ba at 2.79 Å
Volume 180.6 Å³ per formula unit, formation energy -1100 kcal/mol

### Zr4Co4Si7
Space group I4/mmm (No. 139), 60 atoms in the conventional cell
Cell: a = 12.877 Å, c = 5.067 Å
Zr ×8 at 0.1377 0.1377 0.0000; neighbours 7 Si at 2.75–2.86 Å, 4 Co at 3.04 Å, 6 Zr at 3.19–3.55 Å
Zr ×8 at 0.8030 0.0000 0.5000; neighbours 7 Si at 2.71–2.86 Å, 4 Co at 3.04 Å, 6 Zr at 3.19–3.59 Å
Co ×16 at 0.6475 0.1475 0.2500; neighbours 6 Si at 2.37–2.40 Å, 2 Co at 2.53 Å, 4 Zr at 3.04 Å
Si ×8 at 0.5914 0.0000 0.5000; neighbours 1 Si at 2.35 Å, 4 Co at 2.40 Å, 1 Zr at 2.72 Å
Si ×4 at 0.5000 0.5000 0.2484; neighbours 2 Si at 2.52–2.55 Å, 8 Zr at 2.81–2.83 Å
Si ×8 at 0.2897 0.2897 0.0000; neighbours 4 Co at 2.37 Å, 5 Zr at 2.71–2.86 Å
Si ×8 at 0.3008 0.0000 0.0000; neighbours 4 Co at 2.38 Å, 4 Zr at 2.75–2.86 Å
Volume 210.0 Å³ per formula unit, formation energy -283 kcal/mol

### CaAl2W3Si3O10
Space group Cc (No. 9), 76 atoms in the conventional cell
Cell: a = 5.549 Å, b = 22.631 Å, c = 9.295 Å, β = 91.31 °
Ca ×4 at 0.4917 0.1440 0.3360; neighbours 4 O at 2.40–3.11 Å
Al ×4 at 0.2926 0.4572 0.3624; neighbours 3 O at 1.84–1.86 Å
Al ×4 at 0.2747 0.2990 0.0819; neighbours 4 O at 1.70–1.78 Å
Si ×4 at 0.9813 0.0729 0.5360; neighbours 4 O at 1.59–1.66 Å
Si ×4 at 0.8868 0.3764 0.2046; neighbours 4 O at 1.58–1.68 Å
Si ×4 at 0.5655 0.2892 0.3551; neighbours 4 O at 1.60–1.68 Å
W ×4 at 0.5644 0.4459 0.6826; neighbours 2 O at 2.18–2.20 Å, 2 W at 2.42–2.45 Å
W ×4 at 0.3641 0.0944 0.0197; neighbours 2 O at 2.21–2.43 Å, 2 W at 2.45–2.49 Å
W ×4 at 0.7957 0.1217 0.0569; neighbours 1 O at 1.95 Å, 2 W at 2.42–2.49 Å
O ×4 at 0.7544 0.3979 0.0512; neighbours 2 Si at 1.66 Å, 1 Ca at 2.60 Å
O ×4 at 0.9997 0.4343 0.2830; neighbours 1 Si at 1.62 Å, 1 Al at 1.84 Å, 1 W at 2.43 Å
O ×4 at 0.3489 0.3031 0.4601; neighbours 1 Si at 1.60 Å, 1 W at 1.95 Å
O ×4 at 0.9341 0.0305 0.3970; neighbours 1 Si at 1.63 Å, 1 Al at 1.86 Å, 1 W at 2.20 Å
O ×4 at 0.9459 0.0378 0.6866; neighbours 1 Si at 1.63 Å, 1 Al at 1.86 Å, 1 W at 2.18 Å
O ×4 at 0.3065 0.3718 0.0130; neighbours 1 Si at 1.59 Å, 1 Al at 1.78 Å, 1 Ca at 2.40 Å
O ×4 at 0.7094 0.3542 0.3380; neighbours 2 Si at 1.68 Å, 1 W at 2.21 Å
O ×4 at 0.0153 0.3162 0.1697; neighbours 1 Si at 1.58 Å, 1 Al at 1.72 Å
O ×4 at 0.7195 0.2348 0.4182; neighbours 1 Si at 1.60 Å, 1 Al at 1.72 Å, 1 Ca at 2.52 Å
O ×4 at 0.4842 0.2688 0.1965; neighbours 1 Si at 1.60 Å, 1 Al at 1.70 Å, 1 Ca at 3.11 Å
Volume 291.7 Å³ per formula unit, formation energy -894 kcal/mol